Pd2CuAl polymorphs (computed, from a machine-learned potential, ±7 meV/atom)

1) Fm-3m, 53.6 Å³ per formula unit, relative energy 0 meV/atom
   Al: 8 Pd at 2.59 Å, 6 Cu at 2.99 Å
   Cu: 8 Pd at 2.59 Å, 6 Al at 2.99 Å
   Pd: 4 Al at 2.59 Å, 4 Cu at 2.59 Å, 6 Pd at 2.99 Å
2) P4/mmm, 53.6 Å³ per formula unit, relative energy 17 meV/atom
   Al: 8 Pd at 2.58 Å, 2 Cu at 2.88 Å
   Cu: 8 Pd at 2.61 Å, 2 Al at 2.88 Å, 4 Cu at 3.05 Å
   Pd: 4 Al at 2.58 Å, 4 Cu at 2.61 Å, 6 Pd at 2.83–3.05 Å